Crystal structure (calculated, from a machine-learned potential, ±0.7 kcal/mol per atom)

### Li2MnF4
Space group I-4 (No. 82), 14 atoms in the conventional cell
Cell: a = 4.762 Å, c = 7.993 Å
Li ×2 at 0.5000 0.0000 0.2500
Li ×2 at 0.5000 0.5000 0.5000
Mn ×2 at 0.5000 0.0000 0.7500
F ×8 at 0.2719 0.2947 0.6345
Volume 90.6 Å³ per formula unit, formation energy -483 kcal/mol


Lowest-energy products of mixtures of solids, 0 K

MnF4 + AsF5: no products of lower energy found

2 Ag2O + Ce ⟶ 4 Ag + CeO2
Formation energies (eV): Ag2O -0.361; Ce 0.000; Ag 0.000; CeO2 -11.436.
ΔE = 4×(0.000) + 1×(-11.436) − 2×(-0.361) − 1×(0.000) ≈ -10.71 ± 0.14 eV

NiSe + ThSe2: no products of lower energy found

2 SmI3 + Pb ⟶ PbI2 + 2 SmI2
Formation energies (eV): SmI3 -6.079; Pb 0.000; PbI2 -1.812; SmI2 -5.531.
ΔE = 1×(-1.812) + 2×(-5.531) − 2×(-6.079) − 1×(0.000) ≈ -0.72 ± 0.18 eV

HoN + LuN: no products of lower energy found

4 AsCl3 + 3 U ⟶ 4 As + 3 UCl4
Formation energies (eV): AsCl3 -3.3772; U 0.0000; As 0.0000; UCl4 -10.7011.
ΔE = 4×(0.0000) + 3×(-10.7011) − 4×(-3.3772) − 3×(0.0000) ≈ -18.59 ± 0.4 eV


MnF4 + YbF3: no products of lower energy found
TaCl5 + DyCl3: no products of lower energy found
TcI4 + CeI3: no products of lower energy found
Dy2O3 + 2 RuO2 = Dy2Ru2O7   -41 ± 18 kJ/mol


Polymorphs of LiMn2O3F (±1.1 kcal/mol)

A) Cc, 73.9 Å³ per formula unit, energy above the lowest 5.8 kcal/mol
   Li: 1 to 2 F at 1.86–1.89 Å, 2 to 3 O at 1.95–2.02 Å
   Mn: 0 to 2 F at 1.91–2.35 Å, 4 to 6 O at 1.85–2.63 Å
   O: 3 to 5 Mn at 1.85–2.63 Å, 0 to 1 Li at 1.95–2.02 Å
   F: 1 to 2 Li at 1.86–1.89 Å, 1 to 3 Mn at 1.91–2.35 Å
B) C2/m, 73.6 Å³ per formula unit, energy above the lowest 0.6 kcal/mol
   Li: 1 F at 1.85 Å, 3 O at 1.97–2.04 Å
   Mn: 4 to 6 O at 1.90–2.20 Å, 0 to 2 F at 2.19 Å
   O: 3 Mn at 1.90–2.20 Å, 1 Li at 1.97–2.04 Å
   F: 1 Li at 1.85 Å, 3 Mn at 2.19 Å
C) Cm, 73.3 Å³ per formula unit, energy above the lowest 7.1 kcal/mol
   Li: 2 to 4 O at 1.94–2.10 Å, 2 F at 1.93–2.08 Å
   Mn: 4 to 5 O at 1.80–2.12 Å, 0 to 2 F at 2.00–2.32 Å, 0 to 1 Mn at 2.80 Å
   O: 2 to 4 Mn at 1.80–2.12 Å, 0 to 2 Li at 1.94–2.10 Å
   F: 2 Li at 1.93–2.08 Å, 2 Mn at 2.00–2.32 Å
D) Pnma, 73.5 Å³ per formula unit, energy above the lowest 0.0 kcal/mol
   Li: 1 F at 1.87 Å, 3 O at 1.95–2.04 Å
   Mn: 4 to 5 O at 1.90–2.14 Å, 1 to 2 F at 2.19–2.27 Å
   O: 3 Mn at 1.90–2.14 Å, 1 Li at 1.95–2.04 Å
   F: 1 Li at 1.87 Å, 3 Mn at 2.19–2.27 Å
E) C2/c, 73.6 Å³ per formula unit, energy above the lowest 0.7 kcal/mol
   Li: 1 F at 1.85 Å, 3 O at 1.97–2.04 Å
   Mn: 4 to 6 O at 1.88–2.19 Å, 0 to 2 F at 2.17–2.22 Å
   O: 3 Mn at 1.88–2.19 Å, 1 Li at 1.97–2.04 Å
   F: 1 Li at 1.85 Å, 3 Mn at 2.17–2.22 Å
F) Pna2_1, 69.4 Å³ per formula unit, energy above the lowest 8.0 kcal/mol
   Li: 3 O at 1.82–1.98 Å, 1 F at 1.83 Å
   Mn: 4 to 5 O at 1.89–2.14 Å, 1 to 2 F at 2.06–2.25 Å
   O: 3 Mn at 1.89–2.14 Å, 1 Li at 1.82–1.98 Å
   F: 1 Li at 1.83 Å, 3 Mn at 2.06–2.25 Å


Crystal structures (±3 kJ/mol per atom)

Mn2O3F
Space group Amm2 (No. 38), 36 atoms in the conventional cell
Cell: a = 8.841 Å, b = 6.191 Å, c = 6.452 Å
Mn ×4 at 0.6662 0.5000 0.4977; neighbours 4 O at 1.90 Å, 2 F at 2.07–2.10 Å
Mn ×2 at 0.0000 0.5000 0.4896; neighbours 4 O at 1.90–1.92 Å, 2 F at 2.02 Å
Mn ×4 at 0.8324 0.5000 0.0211; neighbours 5 O at 1.83–1.91 Å, 1 F at 1.97 Å
Mn ×2 at 0.5000 0.5000 0.9724; neighbours 5 O at 1.85–1.90 Å, 1 F at 1.93 Å
O ×4 at 0.1706 0.5000 0.3054; neighbours 3 Mn at 1.83–1.92 Å
O ×8 at 0.6669 0.6918 0.9932; neighbours 3 Mn at 1.89–1.91 Å
O ×4 at 0.0000 0.6947 0.0136; neighbours 3 Mn at 1.90 Å
O ×2 at 0.5000 0.5000 0.6862; neighbours 3 Mn at 1.85–1.91 Å
F ×2 at 0.5000 0.5000 0.2713; neighbours 3 Mn at 1.93–2.07 Å
F ×4 at 0.1581 0.5000 0.7163; neighbours 3 Mn at 1.97–2.10 Å
Volume 58.9 Å³ per formula unit, formation energy -1191 kJ/mol

Mg2InV3S8
Space group R-3m (No. 166), 42 atoms in the conventional cell
Cell: a = 7.234 Å, c = 18.275 Å
Mg ×6 at 0.6667 0.3333 0.2070; neighbours 4 S at 2.40–2.46 Å
V ×9 at 0.5000 0.0000 0.0000; neighbours 6 S at 2.45–2.47 Å
In ×3 at 0.3333 0.6667 0.1667; neighbours 6 S at 2.57 Å
S ×6 at 0.6667 0.3333 0.0724; neighbours 1 Mg at 2.46 Å, 3 V at 2.47 Å
S ×18 at 0.1769 0.3538 0.0754; neighbours 1 Mg at 2.40 Å, 2 V at 2.45 Å, 1 In at 2.57 Å
Volume 276.0 Å³ per formula unit, formation energy -1564 kJ/mol
Same arrangement of atoms: Li2Cr3SbO8, Mg2Sc3WS8, Mg2CoTi3S8, Mg2LaV3S8

Na2HfMo3O12
Space group C2/c (No. 15), 72 atoms in the conventional cell
Cell: a = 16.149 Å, b = 11.321 Å, c = 4.954 Å, β = 102.91 °
Na ×8 at 0.3410 0.3833 0.5995; neighbours 8 O at 2.35–2.77 Å
Hf ×4 at 0.0000 0.6232 0.7500; neighbours 8 O at 2.14–2.35 Å
Mo ×4 at 0.0000 0.1509 0.7500; neighbours 6 O at 1.73–2.68 Å
Mo ×8 at 0.1648 0.3992 0.9028; neighbours 6 O at 1.70–2.50 Å
O ×8 at 0.0751 0.4647 0.6125; neighbours 2 Mo at 1.95–2.50 Å, 2 Hf at 2.17–2.35 Å
O ×8 at 0.0511 0.2330 0.5146; neighbours 1 Mo at 1.83 Å, 1 Hf at 2.14 Å, 1 Na at 2.35 Å
O ×8 at 0.5785 0.5615 0.9401; neighbours 1 Mo at 1.73 Å, 2 Na at 2.43 Å
O ×8 at 0.9001 0.6906 0.9288; neighbours 2 Mo at 1.79–2.68 Å, 1 Hf at 2.15 Å, 1 Na at 2.76 Å
O ×8 at 0.2212 0.3031 0.7508; neighbours 1 Mo at 1.70 Å, 2 Na at 2.40–2.77 Å
O ×8 at 0.7669 0.5364 0.8015; neighbours 2 Mo at 1.78–2.27 Å, 2 Na at 2.50–2.58 Å
Volume 220.7 Å³ per formula unit, formation energy -4131 kJ/mol


Polymorphs of Mn3OF5 (±6 kJ/mol)

1) Pmn2_1, 109.9 Å³ per formula unit, energy above the lowest 32.7 kJ/mol
   Mn: 0 to 2 O at 1.75–2.05 Å, 4 to 6 F at 1.97–2.17 Å
   O: 3 Mn at 1.75–2.05 Å
   F: 3 Mn at 1.97–2.17 Å

2) P-1, 107.9 Å³ per formula unit, energy above the lowest 21.1 kJ/mol
   Mn: 4 to 6 F at 1.97–2.20 Å, 0 to 2 O at 1.90–2.11 Å
   O: 3 Mn at 1.90–2.11 Å
   F: 3 Mn at 1.97–2.20 Å

3) P1, 109.2 Å³ per formula unit, energy above the lowest 25.8 kJ/mol
   Mn: 0 to 2 O at 1.80–2.10 Å, 4 to 6 F at 1.95–2.33 Å
   O: 3 Mn at 1.80–2.10 Å
   F: 3 Mn at 1.95–2.33 Å

4) C2/m, 110.7 Å³ per formula unit, energy above the lowest 0.0 kJ/mol
   Mn: 4 to 6 F at 1.99–2.19 Å, 0 to 2 O at 1.85–2.06 Å, 0 to 1 Mn at 2.80 Å
   O: 3 Mn at 1.85–2.06 Å
   F: 3 Mn at 1.99–2.19 Å

5) Cmmm, 109.5 Å³ per formula unit, energy above the lowest 17.0 kJ/mol
   Mn: 4 to 6 F at 2.07–2.13 Å, 0 to 2 O at 1.85–1.98 Å
   O: 3 Mn at 1.85–1.98 Å
   F: 3 Mn at 2.07–2.13 Å

6) C2/m, 107.8 Å³ per formula unit, energy above the lowest 19.0 kJ/mol
   Mn: 4 to 6 F at 2.03–2.17 Å, 0 to 2 O at 1.90–2.10 Å
   O: 3 Mn at 1.90–2.10 Å
   F: 3 Mn at 2.03–2.17 Å

7) P1, 109.8 Å³ per formula unit, energy above the lowest 23.6 kJ/mol
   Mn: 0 to 2 O at 1.78–2.10 Å, 4 to 6 F at 1.97–2.32 Å
   O: 3 Mn at 1.78–2.10 Å
   F: 3 Mn at 1.97–2.32 Å

8) Pm, 110.7 Å³ per formula unit, energy above the lowest 31.4 kJ/mol
   Mn: 4 to 6 F at 2.04–2.40 Å, 0 to 2 O at 1.90–2.08 Å
   O: 3 Mn at 1.90–2.08 Å
   F: 3 Mn at 2.04–2.40 Å


Polymorphs of Li2Mn2OF6 (±7 kJ/mol)

1) C2/c, 132.6 Å³ per formula unit, relative energy 65.1 kJ/mol; a = 10.219 Å, b = 9.658 Å, c = 5.486 Å, β = 101.6 °
   Li: 4 F at 1.77–1.90 Å
   Mn: 3 F at 1.81–1.89 Å, 2 O at 1.90–2.27 Å
   O: 4 Mn at 1.90–2.27 Å
   F: 1 to 2 Li at 1.77–1.90 Å, 1 Mn at 1.81–1.89 Å

2) Cc, 132.3 Å³ per formula unit, relative energy 57.3 kJ/mol; a = 6.479 Å, b = 7.873 Å, c = 10.852 Å, β = 107.1 °
   Li: 4 F at 1.83–2.17 Å, 0 to 1 O at 1.97 Å
   Mn: 1 O at 1.81 Å, 5 F at 1.87–2.24 Å
   O: 2 Mn at 1.81 Å, 1 Li at 1.97 Å
   F: 1 to 2 Mn at 1.87–2.24 Å, 0 to 2 Li at 1.83–2.17 Å

3) P1, 130.1 Å³ per formula unit, relative energy 48.2 kJ/mol; a = 5.169 Å, b = 6.686 Å, c = 8.278 Å, α = 69.6 °, β = 76.2 °, γ = 83.1 °
   Li: 3 to 4 F at 1.79–1.98 Å, 0 to 1 O at 1.95 Å
   Mn: 1 to 2 O at 1.80–2.00 Å, 4 to 5 F at 1.82–2.18 Å
   O: 2 to 3 Mn at 1.80–2.00 Å, 0 to 1 Li at 1.95 Å
   F: 1 to 3 Mn at 1.82–2.18 Å, 0 to 2 Li at 1.79–1.98 Å

4) P-1, 134.2 Å³ per formula unit, relative energy 84.0 kJ/mol; a = 5.380 Å, b = 6.197 Å, c = 8.681 Å, α = 71.8 °, β = 77.3 °, γ = 85.9 °
   Li: 3 to 5 F at 1.80–2.06 Å, 0 to 2 O at 2.23–2.27 Å
   Mn: 1 O at 1.81 Å, 5 F at 1.84–2.21 Å
   O: 2 Mn at 1.81 Å, 2 Li at 2.23–2.27 Å
   F: 1 to 3 Mn at 1.84–2.21 Å, 0 to 2 Li at 1.80–2.06 Å

5) P-1, 115.5 Å³ per formula unit, relative energy 0.0 kJ/mol; a = 5.525 Å, b = 6.856 Å, c = 7.216 Å, α = 63.1 °, β = 71.7 °, γ = 79.2 °
   Li: 5 to 6 F at 1.89–2.22 Å, 0 to 1 O at 2.42 Å
   Mn: 4 to 5 F at 1.84–2.16 Å, 1 to 2 O at 1.89–1.92 Å
   O: 3 Mn at 1.89–1.92 Å, 1 Li at 2.42 Å
   F: 1 to 3 Li at 1.89–2.22 Å, 1 to 2 Mn at 1.84–2.16 Å


Polymorphs of LiMn2F5 (±1.2 kcal/mol)

a) C2/c, 81.9 Å³ per formula unit, relative energy 0.0 kcal/mol; a = 11.987 Å, b = 5.086 Å, c = 5.391 Å, β = 94.1 °
   Li: 6 F at 1.93–2.02 Å
   Mn: 8 F at 2.08–2.48 Å
   F: 0 to 2 Li at 1.93–2.02 Å, 3 to 4 Mn at 2.08–2.48 Å

b) Pnnm, 117.9 Å³ per formula unit, relative energy 5.3 kcal/mol; a = 8.501 Å, b = 8.691 Å, c = 6.385 Å
   Li: 4 F at 1.82–1.87 Å
   Mn: 5 to 6 F at 2.04–2.13 Å
   F: 2 to 3 Mn at 2.04–2.13 Å, 0 to 1 Li at 1.82–1.87 Å

c) P2_1/c, 92.8 Å³ per formula unit, relative energy 10.1 kcal/mol; a = 5.319 Å, b = 10.651 Å, c = 14.062 Å, β = 111.3 °
   Li: 5 to 6 F at 1.79–2.24 Å
   Mn: 6 to 7 F at 2.02–2.55 Å
   F: 2 to 4 Mn at 2.02–2.55 Å, 0 to 2 Li at 1.79–2.24 Å


Lowest-energy products of mixtures of solids, 0 K

MnF4 + PdF2 ⟶ MnF3 + PdF3   -62 ± 6 kJ/mol
BaCl2 + Ta: no products of lower energy found
LuI3 + CsI: no products of lower energy found


Polymorphs of Li3MnO2F (±5 kJ/mol)

a) Pnnm, 73.5 Å³ per formula unit, energy above the lowest 0.0 kJ/mol
   Li: 1 F at 1.84 Å, 3 O at 1.90–2.01 Å
   Li: 2 F at 1.88 Å, 2 O at 1.95–2.16 Å
   Li: 1 F at 1.83 Å, 3 O at 1.93–2.00 Å
   Mn: 3 O at 1.93–2.07 Å
   O: 3 Li at 1.93–2.01 Å, 2 Mn at 1.97–2.07 Å
   O: 5 Li at 1.90–2.16 Å, 1 Mn at 1.93 Å
   F: 4 Li at 1.83–1.88 Å
b) P-1, 71.2 Å³ per formula unit, energy above the lowest 4.7 kJ/mol
   Li: 3 O at 1.91–1.99 Å, 1 F at 2.13 Å
   Li: 2 O at 1.87–1.89 Å, 2 F at 1.89–1.99 Å
   Li: 1 F at 1.86 Å, 3 O at 1.91–2.02 Å
   Mn: 3 O at 2.02–2.08 Å, 1 F at 2.09 Å
   O: 5 Li at 1.89–2.00 Å, 1 Mn at 2.02 Å
   O: 3 Li at 1.87–2.02 Å, 2 Mn at 2.04–2.08 Å
   F: 4 Li at 1.86–2.13 Å, 1 Mn at 2.09 Å